## Crystal structure (computed, machine-learned potential, ±0.03 eV/atom)

### NdNbO2
Space group I-4m2 (No. 119), 32 atoms in the conventional cell
Cell: a = 6.189 Å, c = 12.076 Å
Nd ×8 at 0.0000 0.2442 0.1290
Nb ×8 at 0.5000 0.7766 0.1557
O ×8 at 0.7166 0.5000 0.1625
O ×8 at 0.5000 0.2107 0.4343
Volume 57.8 Å³ per formula unit, formation energy -2.402 eV/atom